## Lowest-energy products of mixtures of solids, 0 K (calculated)

6 K2Se + 12 FeSe -> 3 Fe + FeSe2 + 4 K3Fe2Se4   -610 ± 150 kJ/mol
CdSe + Gd2Se3: no products of lower energy found
3 Ag2Te + 2 Tm -> 6 Ag + Tm2Te3   -683 ± 40 kJ/mol
EuSe + ThSe2: no products of lower energy found


## Selenides of K (±3 kJ/mol per atom of the compound)

- K2Se: Se per K 0.50, formation energy per K -185 kJ/mol, formation energy per Se -371 kJ/mol
- K5Se3: Se per K 0.60, formation energy per K -191 kJ/mol, formation energy per Se -318 kJ/mol
- KSe: Se per K 1.00, formation energy per K -216 kJ/mol, formation energy per Se -216 kJ/mol
- K2Se3: Se per K 1.50, formation energy per K -228 kJ/mol, formation energy per Se -152 kJ/mol
- K2Se5: Se per K 2.50, formation energy per K -228 kJ/mol, formation energy per Se -91 kJ/mol
- KSe3: Se per K 3.00, formation energy per K -222 kJ/mol, formation energy per Se -74 kJ/mol

5 K2Se + Se -> 2 K5Se3: -55 ± 60 kJ/mol, or -55 per Se
2 KSe + Se -> K2Se3: -23 ± 18 kJ/mol, or -23 per Se
K2Se3 + 2 Se -> K2Se5: -1 ± 30 kJ/mol, or 0 per Se
K2Se5 + Se -> 2 KSe3: 13 ± 30 kJ/mol, or 13 per Se


## Reaction energies between solids at 0 K

K2Se + MgI2 ⟶ 2 KI + MgSe   −2.21 ± 0.18 eV
Li2Se + SrF2 ⟶ 2 LiF + SrSe   −0.48 ± 0.18 eV


3 K2Se + 2 NdN ⟶ 2 K3N + Nd2Se3   10.67 ± 0.4 eV
Ag2O + MgSe ⟶ Ag2Se + MgO   -3.28 ± 0.15 eV
3 SrI2 + Lu2Se3 ⟶ 3 SrSe + 2 LuI3   2.41 ± 0.4 eV
NaI + CsBr ⟶ NaBr + CsI   -0.14 ± 0.03 eV
MgI2 + BaBr2 ⟶ MgBr2 + BaI2   -0.08 ± 0.04 eV
ScI3 + LaCl3 ⟶ ScCl3 + LaI3   -0.49 ± 0.06 eV
3 MgTe + Lu2S3 ⟶ 3 MgS + Lu2Te3   -0.22 ± 0.3 eV
3 Li2S + Ga2Te3 ⟶ 3 Li2Te + Ga2S3   0.80 ± 0.4 eV


3 K2Se + 2 GdBr3 ⟶ 6 KBr + Gd2Se3
Formation energies (kcal/mol): K2Se -88.6; GdBr3 -193.8; KBr -92.5; Gd2Se3 -249.6.
ΔE = 6×(-92.5) + 1×(-249.6) − 3×(-88.6) − 2×(-193.8) ≈ -151 ± 12 kcal/mol

4 LaF3 + 3 HfS2 ⟶ 2 La2S3 + 3 HfF4
Formation energies (kcal/mol): LaF3 -412.2; HfS2 -123.1; La2S3 -287.1; HfF4 -463.9.
ΔE = 2×(-287.1) + 3×(-463.9) − 4×(-412.2) − 3×(-123.1) ≈ 52 ± 13 kcal/mol

ScBr3 + LuCl3 ⟶ ScCl3 + LuBr3
Formation energies (kcal/mol): ScBr3 -170; LuCl3 -228; ScCl3 -227; LuBr3 -184.
ΔE = 1×(-227) + 1×(-184) − 1×(-170) − 1×(-228) = -13 ± 1.3 kcal/mol

6 CsBr + Al2S3 ⟶ 3 Cs2S + 2 AlBr3
Formation energies (kcal/mol): CsBr -95.62; Al2S3 -152.54; Cs2S -86.32; AlBr3 -118.86.
ΔE = 3×(-86.32) + 2×(-118.86) − 6×(-95.62) − 1×(-152.54) ≈ 230 ± 9 kcal/mol

2 K3N + 3 SrTe ⟶ 3 K2Te + Sr3N2
Formation energies (kcal/mol): K3N 44.45; SrTe -93.24; K2Te -82.02; Sr3N2 -68.35.
ΔE = 3×(-82.02) + 1×(-68.35) − 2×(44.45) − 3×(-93.24) ≈ -124 ± 11 kcal/mol

3 Na2Te + Lu2Se3 ⟶ 3 Na2Se + Lu2Te3
Formation energies (kcal/mol): Na2Te -76.8; Lu2Se3 -244.4; Na2Se -87.7; Lu2Te3 -181.9.
ΔE = 3×(-87.7) + 1×(-181.9) − 3×(-76.8) − 1×(-244.4) ≈ 30 ± 10 kcal/mol

Li2S + 2 NaBr ⟶ 2 LiBr + Na2S
Formation energies (kcal/mol): Li2S -106.9; NaBr -84.9; LiBr -82.4; Na2S -88.8.
ΔE = 2×(-82.4) + 1×(-88.8) − 1×(-106.9) − 2×(-84.9) ≈ 23 ± 4 kcal/mol

Li2O + BeBr2 ⟶ 2 LiBr + BeO
Formation energies (kcal/mol): Li2O -143.63; BeBr2 -84.67; LiBr -82.39; BeO -145.97.
ΔE = 2×(-82.39) + 1×(-145.97) − 1×(-143.63) − 1×(-84.67) ≈ -82 ± 2 kcal/mol

Na2Te + ZnS ⟶ Na2S + ZnTe
Formation energies (kcal/mol): Na2Te -77; ZnS -48; Na2S -89; ZnTe -28.
ΔE = 1×(-89) + 1×(-28) − 1×(-77) − 1×(-48) = 8 ± 3 kcal/mol

Rb2Te + 2 AgCl ⟶ 2 RbCl + Ag2Te
Formation energies (kcal/mol): Rb2Te -81.1; AgCl -30.5; RbCl -104.2; Ag2Te -7.9.
ΔE = 2×(-104.2) + 1×(-7.9) − 1×(-81.1) − 2×(-30.5) ≈ -74 ± 5 kcal/mol


## Polymorphs of K4H5PSe3O16 (±7 meV/atom)

1) P-1, 407.7 Å³ per formula unit, energy above the lowest 0 meV/atom; a = 7.600 Å, b = 7.718 Å, c = 14.673 Å, α = 87.7 °, β = 86.2 °, γ = 71.8 °
   K: 8 to 9 O at 2.63–3.54 Å
   P: 4 O at 1.49–1.56 Å
   H: 1 O at 1.01 Å
   Se: 4 O at 1.61–1.72 Å
   O: 0 to 1 Se at 1.61–1.72 Å, 1 to 3 K at 2.63–3.54 Å, 0 to 1 H at 1.01 Å, 0 to 1 P at 1.49–1.56 Å
2) P1, 407.1 Å³ per formula unit, energy above the lowest 0 meV/atom; a = 7.328 Å, b = 7.599 Å, c = 7.719 Å, α = 71.7 °, β = 87.7 °, γ = 86.2 °
   K: 8 to 9 O at 2.63–3.55 Å
   P: 4 O at 1.49–1.56 Å
   H: 1 O at 1.01 Å
   Se: 4 O at 1.61–1.72 Å
   O: 0 to 1 Se at 1.61–1.72 Å, 1 to 3 K at 2.63–3.55 Å, 0 to 1 H at 1.01 Å, 0 to 1 P at 1.49–1.56 Å


## Reaction energies between solids at 0 K

3 K2Se + Ga2Te3 → 3 K2Te + Ga2Se3
Formation energies (eV): K2Se −3.842; Ga2Te3 −2.044; K2Te −3.557; Ga2Se3 −3.712.
ΔE = 3×(−3.557) + 1×(−3.712) − 3×(−3.842) − 1×(−2.044) ≈ −0.81 ± 0.4 eV

Zn3N2 + 2 LuBr3 → 3 ZnBr2 + 2 LuN
Formation energies (eV): Zn3N2 −0.239; LuBr3 −7.962; ZnBr2 −3.321; LuN −4.007.
ΔE = 3×(−3.321) + 2×(−4.007) − 1×(−0.239) − 2×(−7.962) ≈ −1.81 ± 0.4 eV


## Polymorphs of KSe (±1.3 kJ/mol)

a) Pmmm, 52.9 Å³ per formula unit, relative energy 38.8 kJ/mol; a = 2.909 Å, b = 4.210 Å, c = 4.319 Å
   K (0.000, 0.000, 0.000): 8 Se at 3.35 Å
   Se (0.500, 0.500, 0.500): 8 K at 3.35 Å

b) P-62m, 67.2 Å³ per formula unit, relative energy 0.0 kJ/mol; a = 8.815 Å, c = 5.988 Å
   K (0.649, 0.000, 0.500): 6 Se at 3.32–3.37 Å
   K (0.314, 0.000, 0.000): 6 Se at 3.26–3.30 Å
   Se (0.000, 0.000, 0.700): 1 Se at 2.40 Å, 6 K at 3.30–3.32 Å
   Se (0.333, 0.667, 0.798): 1 Se at 2.42 Å, 6 K at 3.26–3.37 Å

c) C2/c, 68.9 Å³ per formula unit, relative energy 11.1 kJ/mol; a = 18.067 Å, b = 6.675 Å, c = 9.378 Å, β = 102.8 °
   K (0.365, 0.500, 0.897): 5 Se at 3.18–3.26 Å
   K (0.616, 0.991, 0.303): 7 Se at 3.27–3.54 Å
   Se (0.749, 0.875, 0.594): 1 Se at 2.42 Å, 6 K at 3.18–3.54 Å
   Se (0.497, 0.180, 0.003): 1 Se at 2.40 Å, 6 K at 3.20–3.38 Å


## Crystal structure (±0.03 eV/atom)

### K2C6N6Se2S6O
Space group P-1 (No. 2), 46 atoms in the conventional cell
Cell: a = 8.518 Å, b = 8.970 Å, c = 13.059 Å, α = 83.45 °, β = 71.01 °, γ = 78.47 °
K ×2 at 0.2712 0.0541 0.4735; neighbours 7 N at 2.77–3.22 Å, 1 O at 2.91 Å, 1 Se at 4.20 Å
K ×2 at 0.8409 0.4011 0.4762; neighbours 7 N at 2.72–3.17 Å, 1 O at 2.90 Å
C ×2 at 0.2792 0.5680 0.7671; neighbours 1 N at 1.16 Å, 1 S at 1.69 Å
C ×2 at 0.0223 0.2810 0.7332; neighbours 1 N at 1.17 Å, 1 S at 1.69 Å
C ×2 at 0.9742 0.8844 0.7074; neighbours 1 N at 1.17 Å, 1 S at 1.67 Å
C ×2 at 0.7270 0.6165 0.7305; neighbours 1 N at 1.17 Å, 1 S at 1.67 Å
C ×2 at 0.6301 0.2178 0.7273; neighbours 1 N at 1.17 Å, 1 S at 1.66 Å
C ×2 at 0.3427 0.9485 0.7476; neighbours 1 N at 1.17 Å, 1 S at 1.67 Å
Se ×2 at 0.2297 0.2624 0.8838; neighbours 2 S at 2.26 Å
Se ×2 at 0.6225 0.8925 0.8647; neighbours 3 S at 2.36–2.70 Å, 1 K at 4.20 Å
S ×2 at 0.2124 0.5141 0.8998; neighbours 1 C at 1.69 Å, 1 Se at 2.26 Å
S ×2 at 0.9702 0.2667 0.8698; neighbours 1 C at 1.69 Å, 1 Se at 2.27 Å
S ×2 at 0.9135 0.8663 0.8429; neighbours 1 C at 1.67 Å, 1 Se at 2.37 Å
S ×2 at 0.6357 0.6277 0.8645; neighbours 1 C at 1.67 Å, 1 Se at 2.36 Å
S ×2 at 0.5936 0.2040 0.8609; neighbours 1 C at 1.66 Å
S ×2 at 0.2931 0.9256 0.8821; neighbours 1 C at 1.67 Å, 1 Se at 2.70 Å
N ×2 at 0.3232 0.6059 0.6754; neighbours 1 C at 1.16 Å, 1 K at 2.78 Å
N ×2 at 0.0530 0.2922 0.6392; neighbours 1 C at 1.17 Å, 3 K at 3.09–3.17 Å
N ×2 at 0.0168 0.8935 0.6127; neighbours 1 C at 1.17 Å, 3 K at 2.86–2.95 Å
N ×2 at 0.7943 0.6099 0.6373; neighbours 1 C at 1.17 Å, 3 K at 2.85–3.22 Å
N ×2 at 0.6545 0.2245 0.6335; neighbours 1 C at 1.17 Å, 2 K at 2.72–2.86 Å
N ×2 at 0.3792 0.9665 0.6532; neighbours 1 C at 1.17 Å, 2 K at 2.77–2.88 Å
O ×2 at 0.3958 0.3151 0.5119; neighbours 2 K at 2.90 Å
Volume 461.6 Å³ per formula unit, formation energy 0.183 eV/atom


## Lowest-energy products of mixtures of solids, 0 K

K2Se + Nd2Se3: no products of lower energy found
10 CeTe2 + 2 Cu → Ce10Te19 + Cu2Te   -0.30 ± 1.2 eV
FeF3 + Tb → Fe + TbF3   -7.27 ± 0.1 eV
RhBr3 + PBr3: no products of lower energy found
TmCl3 + Ti: no products of lower energy found
TcF4 + HF: no products of lower energy found
CoCl2 + Hg: no products of lower energy found
TiF4 + CdF2 → CdTiF6   -0.36 ± 0.06 eV
OsCl4 + 2 Cd → Os + 2 CdCl2   -5.68 ± 0.14 eV
FeCl3 + 3 Na → Fe + 3 NaCl   -8.59 ± 0.14 eV